## Crystal structures (computed, machine-learned potential, ±0.05 eV per atom)

### Mg6MoBi
Space group Amm2 (No. 38), 16 atoms in the conventional cell
Cell: a = 5.115 Å, b = 6.063 Å, c = 10.835 Å
Mg ×4 at 0.5000 0.2466 0.4173; neighbours 8 Mg at 2.99–3.13 Å, 2 Bi at 3.08–3.13 Å, 2 Mo at 3.08–3.13 Å
Mg ×4 at 0.0000 0.7649 0.0838; neighbours 8 Mg at 2.85–3.25 Å, 2 Mo at 3.05 Å, 2 Bi at 3.16 Å
Mg ×2 at 0.0000 0.0000 0.3233; neighbours 10 Mg at 2.96–3.25 Å, 2 Mo at 3.09 Å
Mg ×2 at 0.0000 0.5000 0.3397; neighbours 10 Mg at 3.00–3.20 Å, 2 Bi at 3.14 Å
Bi ×2 at 0.5000 0.5000 0.1708; neighbours 2 Mo at 3.03 Å, 10 Mg at 3.08–3.16 Å
Mo ×2 at 0.5000 0.0000 0.1639; neighbours 2 Bi at 3.03 Å, 10 Mg at 3.05–3.13 Å
Volume 168.0 Å³ per formula unit, formation energy 1.62 eV per formula unit

---

### Ba2Zn3As2O2
Space group I4/mmm (No. 139), 18 atoms in the conventional cell
Cell: a = 4.163 Å, c = 19.634 Å
Ba ×4 at 0.0000 0.0000 0.5889; neighbours 4 O at 2.72 Å, 4 As at 3.38 Å, 4 Zn at 3.79 Å
Zn ×2 at 0.0000 0.0000 0.0000; neighbours 4 O at 2.08 Å
Zn ×4 at 0.0000 0.5000 0.7500; neighbours 4 As at 2.57 Å, 4 Zn at 2.94 Å, 4 Ba at 3.79 Å
As ×4 at 0.5000 0.5000 0.6736; neighbours 4 Zn at 2.57 Å, 4 Ba at 3.38 Å
O ×4 at 0.5000 0.0000 0.5000; neighbours 2 Zn at 2.08 Å, 4 Ba at 2.72 Å
Volume 170.1 Å³ per formula unit, formation energy −13.81 eV per formula unit

---

### NbV3P6O24
Space group P1 (No. 1), 34 atoms in the conventional cell
Cell: a = 8.366 Å, b = 8.411 Å, c = 8.627 Å, α = 60.86 °, β = 61.41 °, γ = 60.25 °
Nb ×1 at 0.1403 0.1384 0.5809; neighbours 6 O at 1.92–2.00 Å
V ×1 at 0.8541 0.8639 0.4281; neighbours 6 O at 1.83–1.94 Å
V ×1 at 0.6391 0.6363 0.0879; neighbours 6 O at 1.78–1.91 Å
V ×1 at 0.3577 0.3622 0.9189; neighbours 6 O at 1.81–1.94 Å
P ×1 at 0.9724 0.5389 0.2400; neighbours 4 O at 1.50–1.57 Å
P ×1 at 0.5358 0.2507 0.2478; neighbours 4 O at 1.51–1.55 Å
P ×1 at 0.2535 0.9637 0.2501; neighbours 4 O at 1.49–1.55 Å
P ×1 at 0.7365 0.0339 0.7491; neighbours 4 O at 1.50–1.56 Å
P ×1 at 0.4774 0.7380 0.7503; neighbours 4 O at 1.50–1.55 Å
P ×1 at 0.0272 0.4769 0.7572; neighbours 4 O at 1.50–1.56 Å
O ×1 at 0.8703 0.4912 0.9413; neighbours 1 P at 1.51 Å, 1 V at 1.91 Å
O ×1 at 0.7003 0.8610 0.9236; neighbours 1 P at 1.53 Å, 1 V at 1.87 Å
O ×1 at 0.9618 0.6961 0.2842; neighbours 1 P at 1.50 Å, 1 V at 1.93 Å
O ×1 at 0.5133 0.6867 0.9282; neighbours 1 P at 1.52 Å, 1 V at 1.89 Å
O ×1 at 0.7705 0.5899 0.2268; neighbours 1 P at 1.57 Å, 1 V at 1.78 Å
O ×1 at 0.0005 0.3442 0.4001; neighbours 1 P at 1.54 Å, 1 Nb at 1.98 Å
O ×1 at 0.7054 0.0630 0.2616; neighbours 1 P at 1.51 Å, 1 V at 1.93 Å
O ×1 at 0.5871 0.4130 0.2307; neighbours 1 P at 1.55 Å, 1 V at 1.81 Å
O ×1 at 0.4114 0.7696 0.2248; neighbours 1 P at 1.55 Å, 1 V at 1.82 Å
O ×1 at 0.7361 0.0277 0.5773; neighbours 1 P at 1.51 Å, 1 V at 1.92 Å
O ×1 at 0.9375 0.0299 0.7185; neighbours 1 P at 1.56 Å, 1 Nb at 1.92 Å
O ×1 at 0.6542 0.7652 0.5786; neighbours 1 P at 1.53 Å, 1 V at 1.85 Å
O ×1 at 0.3579 0.2389 0.4216; neighbours 1 P at 1.53 Å, 1 Nb at 1.98 Å
O ×1 at 0.0577 0.9544 0.2910; neighbours 1 P at 1.54 Å, 1 V at 1.83 Å
O ×1 at 0.2579 0.9770 0.4182; neighbours 1 P at 1.53 Å, 1 Nb at 2.00 Å
O ×1 at 0.5922 0.2246 0.7771; neighbours 1 P at 1.50 Å, 1 V at 1.87 Å
O ×1 at 0.4286 0.5865 0.7546; neighbours 1 P at 1.50 Å, 1 V at 1.90 Å
O ×1 at 0.3051 0.9324 0.7306; neighbours 1 P at 1.55 Å, 1 Nb at 1.93 Å
O ×1 at 0.0026 0.6630 0.5974; neighbours 1 P at 1.50 Å, 1 V at 1.94 Å
O ×1 at 0.2268 0.4098 0.7749; neighbours 1 P at 1.53 Å, 1 V at 1.81 Å
O ×1 at 0.4829 0.3105 0.0769; neighbours 1 P at 1.52 Å, 1 V at 1.87 Å
O ×1 at 0.0311 0.3123 0.7188; neighbours 1 P at 1.56 Å, 1 Nb at 1.93 Å
O ×1 at 0.2912 0.1285 0.0763; neighbours 1 P at 1.49 Å, 1 V at 1.94 Å
O ×1 at 0.1235 0.5216 0.0566; neighbours 1 P at 1.50 Å, 1 V at 1.94 Å
Volume 437.3 Å³ per formula unit, formation energy −84.07 eV per formula unit

---

### Na5LuW4O16
Space group I4_1/a (No. 88), 104 atoms in the conventional cell, origin choice 2
Cell: a = 11.340 Å, c = 11.169 Å
Na ×4 at 0.0000 0.2500 0.6250; neighbours 4 O at 2.40 Å
Na ×16 at 0.1184 0.4560 0.3462; neighbours 6 O at 2.28–2.46 Å
Lu ×4 at 0.0000 0.2500 0.1250; neighbours 8 O at 2.31 Å
W ×16 at 0.6835 0.6586 0.8831; neighbours 4 O at 1.76–1.82 Å
O ×16 at 0.6837 0.5353 0.9780; neighbours 1 W at 1.76 Å, 2 Na at 2.28–2.42 Å
O ×16 at 0.6473 0.7817 0.9742; neighbours 1 W at 1.78 Å, 3 Na at 2.36–2.46 Å
O ×16 at 0.5601 0.6361 0.7854; neighbours 1 W at 1.79 Å, 1 Lu at 2.31 Å, 1 Na at 2.38 Å
O ×16 at 0.8242 0.6708 0.8063; neighbours 1 W at 1.82 Å, 1 Lu at 2.32 Å, 1 Na at 2.32 Å
Volume 359.1 Å³ per formula unit, formation energy −64.39 eV per formula unit